## Crystal structures (calculated, machine-learned potential, ±0.05 eV per atom)

### SrCdZrH8C8O22
Space group P1 (No. 1), 41 atoms in the conventional cell
Cell: a = 8.567 Å, b = 8.749 Å, c = 9.188 Å, α = 77.01 °, β = 62.59 °, γ = 60.77 °
Sr ×1 at 0.4947 0.0112 0.9997; neighbours 8 O at 2.53–2.64 Å
Zr ×1 at 0.2523 0.4954 0.5000; neighbours 8 O at 2.18–2.21 Å
Cd ×1 at 0.0009 0.9980 0.0004; neighbours 8 O at 2.32–2.50 Å
H ×1 at 0.7089 0.7836 0.2373; neighbours 1 O at 0.97 Å
H ×1 at 0.7408 0.2119 0.7516; neighbours 1 O at 0.97 Å
H ×1 at 0.0481 0.2123 0.2477; neighbours 1 O at 0.97 Å
H ×1 at 0.5068 0.7827 0.7635; neighbours 1 O at 0.97 Å
H ×1 at 0.5320 0.7421 0.2881; neighbours 1 O at 0.96 Å
H ×1 at 0.5714 0.2697 0.6970; neighbours 1 O at 0.96 Å
H ×1 at 0.1605 0.2692 0.3025; neighbours 1 O at 0.96 Å
H ×1 at 0.7258 0.7401 0.7124; neighbours 1 O at 0.96 Å
C ×1 at 0.5604 0.2387 0.2194; neighbours 2 O at 1.23–1.27 Å, 1 C at 1.53 Å
C ×1 at 0.0131 0.7595 0.7766; neighbours 2 O at 1.23–1.28 Å, 1 C at 1.54 Å
C ×1 at 0.2015 0.2385 0.7806; neighbours 2 O at 1.23–1.27 Å, 1 C at 1.53 Å
C ×1 at 0.2268 0.7599 0.2239; neighbours 2 O at 1.23–1.28 Å, 1 C at 1.54 Å
C ×1 at 0.6798 0.2610 0.2892; neighbours 2 O at 1.24–1.26 Å, 1 C at 1.53 Å
C ×1 at 0.2261 0.7257 0.7220; neighbours 2 O at 1.24–1.26 Å, 1 C at 1.54 Å
C ×1 at 0.0600 0.2602 0.7109; neighbours 2 O at 1.24–1.26 Å, 1 C at 1.53 Å
C ×1 at 0.0478 0.7255 0.2785; neighbours 2 O at 1.24–1.26 Å, 1 C at 1.54 Å
O ×1 at 0.6462 0.1430 0.0999; neighbours 1 C at 1.23 Å, 1 Cd at 2.42 Å, 1 Sr at 2.63 Å
O ×1 at 0.8806 0.8598 0.8913; neighbours 1 C at 1.23 Å, 1 Cd at 2.50 Å, 1 Sr at 2.64 Å
O ×1 at 0.2116 0.1427 0.9000; neighbours 1 C at 1.23 Å, 1 Cd at 2.43 Å, 1 Sr at 2.63 Å
O ×1 at 0.2588 0.8603 0.1093; neighbours 1 C at 1.23 Å, 1 Cd at 2.50 Å, 1 Sr at 2.64 Å
O ×1 at 0.7254 0.5473 0.4971
O ×1 at 0.8612 0.1853 0.2211; neighbours 1 C at 1.24 Å, 1 Cd at 2.36 Å
O ×1 at 0.2627 0.7953 0.7979; neighbours 1 C at 1.24 Å, 1 Cd at 2.32 Å
O ×1 at 0.9543 0.1843 0.7791; neighbours 1 C at 1.24 Å, 1 Cd at 2.36 Å
O ×1 at 0.9414 0.7953 0.2031; neighbours 1 C at 1.24 Å, 1 Cd at 2.32 Å
O ×1 at 0.5859 0.8234 0.2293; neighbours 2 H at 0.96 Å, 1 Sr at 2.54 Å
O ×1 at 0.6284 0.1959 0.7715; neighbours 2 H at 0.96 Å, 1 Sr at 2.53 Å
O ×1 at 0.1765 0.1967 0.2273; neighbours 2 H at 0.96 Å, 1 Sr at 2.53 Å
O ×1 at 0.5909 0.8217 0.7712; neighbours 2 H at 0.96 Å, 1 Sr at 2.54 Å
O ×1 at 0.3758 0.3242 0.2967; neighbours 1 C at 1.27 Å, 1 Zr at 2.18 Å
O ×1 at 0.9949 0.6762 0.6924; neighbours 1 C at 1.28 Å, 1 Zr at 2.18 Å
O ×1 at 0.3005 0.3243 0.7033; neighbours 1 C at 1.27 Å, 1 Zr at 2.18 Å
O ×1 at 0.3282 0.6768 0.3080; neighbours 1 C at 1.28 Å, 1 Zr at 2.18 Å
O ×1 at 0.5752 0.3581 0.4144; neighbours 1 C at 1.26 Å, 1 Zr at 2.21 Å
O ×1 at 0.3474 0.6254 0.5997; neighbours 1 C at 1.26 Å, 1 Zr at 2.20 Å
O ×1 at 0.0677 0.3570 0.5855; neighbours 1 C at 1.26 Å, 1 Zr at 2.21 Å
O ×1 at 0.0273 0.6246 0.4005; neighbours 1 C at 1.26 Å, 1 Zr at 2.20 Å
O ×1 at 0.4985 0.0033 0.5001
Volume 533.5 Å³ per formula unit, formation energy -55.84 eV per formula unit

### CdHfC6O17
Space group P2_1/c (No. 14), 100 atoms in the conventional cell
Cell: a = 9.749 Å, b = 16.765 Å, c = 9.749 Å, β = 116.08 °
Hf ×4 at 0.2786 0.3809 0.6717; neighbours 6 O at 2.07–2.11 Å
Cd ×4 at 0.9308 0.3860 0.0205; neighbours 6 O at 2.28–2.36 Å
C ×4 at 0.8988 0.5711 0.1670; neighbours 2 O at 1.23–1.27 Å, 1 C at 1.55 Å
C ×4 at 0.8771 0.6622 0.1425; neighbours 2 O at 1.22–1.29 Å, 1 C at 1.55 Å
C ×4 at 0.1823 0.3792 0.3396; neighbours 2 O at 1.22–1.29 Å, 1 C at 1.54 Å
C ×4 at 0.0321 0.3740 0.3561; neighbours 2 O at 1.22–1.28 Å, 1 C at 1.54 Å
C ×4 at 0.3996 0.8385 0.6788; neighbours 2 O at 1.22–1.28 Å, 1 C at 1.54 Å
C ×4 at 0.5954 0.4297 0.8396; neighbours 2 O at 1.22–1.29 Å, 1 C at 1.54 Å
O ×4 at 0.9835 0.5354 0.1241; neighbours 1 C at 1.23 Å, 1 Cd at 2.34 Å
O ×4 at 0.1748 0.4593 0.7658; neighbours 1 C at 1.27 Å, 1 Hf at 2.10 Å
O ×4 at 0.2042 0.3068 0.7969; neighbours 1 C at 1.29 Å, 1 Hf at 2.08 Å
O ×4 at 0.0636 0.3016 0.9262; neighbours 1 C at 1.22 Å, 1 Cd at 2.36 Å
O ×4 at 0.6981 0.8800 0.0309; neighbours 1 C at 1.29 Å, 1 Hf at 2.09 Å
O ×4 at 0.8210 0.8833 0.2867; neighbours 1 C at 1.22 Å, 1 Cd at 2.32 Å
O ×4 at 0.0535 0.3765 0.4955; neighbours 1 C at 1.28 Å, 1 Hf at 2.11 Å
O ×4 at 0.0906 0.8691 0.2573; neighbours 1 C at 1.22 Å, 1 Cd at 2.28 Å
O ×4 at 0.5322 0.8061 0.7449; neighbours 1 C at 1.28 Å, 1 Hf at 2.08 Å
O ×4 at 0.7240 0.3048 0.8694; neighbours 1 C at 1.22 Å, 1 Cd at 2.34 Å
O ×4 at 0.7138 0.4664 0.9108; neighbours 1 C at 1.22 Å, 1 Cd at 2.33 Å
O ×4 at 0.5405 0.5409 0.2241; neighbours 1 C at 1.29 Å, 1 Hf at 2.07 Å
O ×4 at 0.7612 0.4487 0.4936; neighbours 1 O at 1.20 Å
O ×4 at 0.8980 0.2217 0.0972
O ×4 at 0.4464 0.1361 0.6252; neighbours 1 O at 1.21 Å
O ×4 at 0.5665 0.1455 0.6193; neighbours 1 O at 1.21 Å
O ×4 at 0.3428 0.5757 0.4844; neighbours 1 O at 1.20 Å
Volume 357.8 Å³ per formula unit, formation energy -29.06 eV per formula unit

### CdC2N4S2I2
Space group P2_1/c (No. 14), 44 atoms in the conventional cell
Cell: a = 9.501 Å, b = 7.875 Å, c = 13.192 Å, β = 110.67 °
Cd ×4 at 0.9124 0.5408 0.3544; neighbours 3 N at 2.30–2.59 Å, 2 S at 2.61–2.65 Å, 1 I at 3.04 Å
C ×4 at 0.8809 0.3321 0.1337; neighbours 2 N at 1.18–1.31 Å
C ×4 at 0.7812 0.6988 0.6517; neighbours 2 N at 1.21–1.25 Å
S ×4 at 0.1169 0.4913 0.1866; neighbours 2 N at 1.72–1.79 Å
S ×4 at 0.9317 0.7140 0.5274; neighbours 1 N at 1.75 Å, 2 Cd at 2.61–2.65 Å
I ×4 at 0.6428 0.3434 0.3648; neighbours 1 I at 2.70 Å, 1 Cd at 3.04 Å
I ×4 at 0.5065 0.8487 0.3513; neighbours 1 I at 2.70 Å
N ×4 at 0.9425 0.4617 0.1956; neighbours 1 C at 1.31 Å, 1 S at 1.72 Å, 1 Cd at 2.30 Å
N ×4 at 0.8371 0.2082 0.0819; neighbours 1 C at 1.18 Å, 1 Cd at 2.59 Å
N ×4 at 0.7992 0.7032 0.7500; neighbours 1 C at 1.25 Å, 1 S at 1.79 Å, 1 Cd at 2.46 Å
N ×4 at 0.7660 0.6939 0.5565; neighbours 1 C at 1.21 Å, 1 S at 1.75 Å
Volume 230.9 Å³ per formula unit, formation energy 4.74 eV per formula unit

### K2CdC4N4
Space group Fd-3m (No. 227), 88 atoms in the conventional cell, origin choice 2
Cell: a = 12.781 Å
K ×16 at 0.7500 0.5000 0.2500; neighbours 6 N at 2.89 Å
Cd ×8 at 0.1250 0.6250 0.1250; neighbours 4 C at 2.21 Å
C ×32 at 0.2753 0.2753 0.2753; neighbours 1 N at 1.17 Å, 1 Cd at 2.21 Å
N ×32 at 0.2774 0.4726 0.9726; neighbours 1 C at 1.17 Å, 3 K at 2.89 Å
Volume 261.0 Å³ per formula unit, formation energy -1.51 eV per formula unit
Same arrangement of atoms: K2ZnC4N4

### KCdC3N3O3
Space group Pnma (No. 62), 44 atoms in the conventional cell
Cell: a = 9.964 Å, b = 3.651 Å, c = 18.133 Å
K ×4 at 0.4287 0.7500 0.8367; neighbours 5 O at 2.70–2.80 Å, 3 N at 2.83–3.22 Å
Cd ×4 at 0.3618 0.7500 0.4559; neighbours 6 N at 2.23–2.46 Å
C ×4 at 0.0775 0.2500 0.1271; neighbours 1 O at 1.18 Å, 1 N at 1.21 Å
C ×4 at 0.1326 0.2500 0.5286; neighbours 1 O at 1.19 Å, 1 N at 1.20 Å
C ×4 at 0.3483 0.7500 0.2827; neighbours 1 N at 1.19 Å, 1 O at 1.20 Å
N ×4 at 0.7880 0.7500 0.1604; neighbours 1 C at 1.19 Å, 1 Cd at 2.23 Å, 2 K at 2.83 Å
N ×4 at 0.2685 0.7500 0.9911; neighbours 1 C at 1.20 Å, 2 Cd at 2.33 Å, 1 K at 3.22 Å
N ×4 at 0.0221 0.2500 0.0678; neighbours 1 C at 1.21 Å, 3 Cd at 2.34–2.46 Å
O ×4 at 0.5332 0.2500 0.9348; neighbours 1 C at 1.19 Å, 2 K at 2.75 Å
O ×4 at 0.0937 0.2500 0.7249; neighbours 1 C at 1.20 Å, 2 K at 2.70 Å
O ×4 at 0.8701 0.7500 0.8144; neighbours 1 C at 1.18 Å, 1 K at 2.80 Å
Volume 164.9 Å³ per formula unit, formation energy -8.76 eV per formula unit

### Mg6CdC
Space group P1 (No. 1), 8 atoms in the conventional cell
Cell: a = 5.537 Å, b = 5.597 Å, c = 6.021 Å, α = 84.02 °, β = 64.15 °, γ = 82.35 °
Mg ×1 at 0.1307 0.0214 0.1490; neighbours 1 C at 2.22 Å, 9 Mg at 2.92–3.50 Å, 2 Cd at 2.97–3.15 Å
Mg ×1 at 0.5904 0.8136 0.2653; neighbours 1 C at 2.16 Å, 1 Cd at 2.92 Å, 9 Mg at 2.99–3.28 Å
Mg ×1 at 0.6752 0.9047 0.7240; neighbours 1 C at 2.20 Å, 2 Cd at 2.93–3.12 Å, 8 Mg at 3.00–3.34 Å
Mg ×1 at 0.2590 0.5713 0.8049; neighbours 1 C at 2.18 Å, 8 Mg at 3.00–3.50 Å, 2 Cd at 3.01–3.14 Å
Mg ×1 at 0.6785 0.3598 0.0080; neighbours 1 C at 2.15 Å, 1 Cd at 2.92 Å, 8 Mg at 2.99–3.34 Å
Mg ×1 at 0.0833 0.5270 0.3619; neighbours 1 C at 2.20 Å, 1 Cd at 2.82 Å, 8 Mg at 2.92–3.25 Å
Cd ×1 at 0.1682 0.1142 0.6404; neighbours 9 Mg at 2.82–3.15 Å
C ×1 at 0.4148 0.6880 0.0466; neighbours 6 Mg at 2.15–2.22 Å
Volume 166.2 Å³ per formula unit, formation energy 1.03 eV per formula unit

### Mg14CdC
Space group Cm (No. 8), 32 atoms in the conventional cell
Cell: a = 10.895 Å, b = 6.274 Å, c = 10.494 Å, β = 100.13 °
Mg ×4 at 0.6243 0.2486 0.8718; neighbours 9 Mg at 3.12–3.23 Å, 2 Cd at 3.13–3.15 Å
Mg ×4 at 0.5372 0.2534 0.3603; neighbours 1 C at 2.20 Å, 11 Mg at 3.08–3.25 Å
Mg ×2 at 0.8752 0.5000 0.8714; neighbours 9 Mg at 3.13–3.16 Å, 2 Cd at 3.14 Å
Mg ×2 at 0.7912 0.5000 0.3768; neighbours 12 Mg at 3.12–3.26 Å
Mg ×4 at 0.9163 0.7513 0.6221; neighbours 1 Cd at 3.09 Å, 11 Mg at 3.12–3.27 Å
Mg ×4 at 0.8330 0.7536 0.1168; neighbours 1 C at 2.17 Å, 9 Mg at 3.07–3.26 Å, 1 Cd at 3.17 Å
Mg ×2 at 0.6641 0.0000 0.6122; neighbours 11 Mg at 3.14–3.23 Å, 1 Cd at 3.16 Å
Mg ×2 at 0.7894 0.0000 0.3582; neighbours 1 C at 2.20 Å, 11 Mg at 3.07–3.27 Å
Mg ×2 at 0.6649 0.5000 0.6214; neighbours 12 Mg at 3.12–3.24 Å
Mg ×2 at 0.5800 0.5000 0.1186; neighbours 1 C at 2.17 Å, 9 Mg at 3.08–3.23 Å, 1 Cd at 3.18 Å
Cd ×2 at 0.8723 0.0000 0.8637; neighbours 12 Mg at 3.09–3.18 Å
C ×2 at 0.9343 0.0000 0.2360; neighbours 6 Mg at 2.17–2.20 Å
Volume 353.0 Å³ per formula unit, formation energy 1.43 eV per formula unit

### Mg14CdC
Space group Pm (No. 6), 16 atoms in the conventional cell
Cell: a = 6.314 Å, b = 8.718 Å, c = 6.317 Å, β = 103.87 °
Mg ×1 at 0.8557 0.5000 0.0619; neighbours 9 Mg at 3.12–3.35 Å
Mg ×1 at 0.4611 0.5000 0.6085; neighbours 11 Mg at 3.03–3.33 Å
Mg ×1 at 0.8670 0.0000 0.6011; neighbours 1 C at 2.36 Å, 8 Mg at 2.80–3.10 Å, 2 Cd at 2.93–3.39 Å
Mg ×1 at 0.9818 0.5000 0.6083; neighbours 11 Mg at 3.03–3.35 Å
Mg ×1 at 0.3926 0.0000 0.1448; neighbours 1 C at 2.37 Å, 8 Mg at 2.85–3.04 Å, 2 Cd at 3.00–3.31 Å
Mg ×1 at 0.3529 0.5000 0.0654; neighbours 9 Mg at 3.02–3.33 Å
Mg ×2 at 0.5496 0.8216 0.8168; neighbours 1 C at 2.43 Å, 9 Mg at 2.88–3.35 Å, 1 Cd at 2.93 Å
Mg ×2 at 0.1850 0.8064 0.4415; neighbours 1 C at 2.60 Å, 10 Mg at 2.88–3.37 Å, 1 Cd at 2.95 Å
Mg ×2 at 0.6621 0.7289 0.3454; neighbours 10 Mg at 2.98–3.34 Å, 1 Cd at 3.13 Å
Mg ×2 at 0.0918 0.7843 0.9005; neighbours 1 C at 2.37 Å, 9 Mg at 2.80–3.35 Å, 1 Cd at 2.97 Å
Cd ×1 at 0.8667 0.0000 0.1378; neighbours 12 Mg at 2.93–3.39 Å
C ×1 at 0.2451 0.0000 0.7634; neighbours 8 Mg at 2.36–2.60 Å
Volume 337.6 Å³ per formula unit, formation energy 2.10 eV per formula unit


## Mg6CdC polymorphs (±7 meV/atom)

A) Amm2, 153.6 Å³ per formula unit, relative energy 131 meV/atom; a = 3.543 Å, b = 8.667 Å, c = 10.004 Å
   Mg (0.500, 0.757, 0.856): 1 C at 2.43 Å, 8 Mg at 2.76–3.26 Å, 2 Cd at 3.30–3.32 Å
   Mg (0.000, 0.665, 0.117): 2 C at 2.56 Å, 7 Mg at 2.86–3.26 Å, 2 Cd at 3.40 Å
   Mg (0.000, 0.500, 0.834): 2 Cd at 2.86 Å, 6 Mg at 2.86–3.17 Å
   Mg (0.000, 0.500, 0.376): 2 C at 2.27 Å, 6 Mg at 2.76–2.96 Å, 2 Cd at 2.94 Å
   Cd (0.500, 0.500, 0.610): 12 Mg at 2.86–3.40 Å, 2 Cd at 3.54 Å
   C (0.500, 0.500, 0.234): 8 Mg at 2.27–2.56 Å

B) P1, 166.2 Å³ per formula unit, relative energy 0 meV/atom; a = 5.537 Å, b = 5.597 Å, c = 6.021 Å, α = 84.0 °, β = 64.2 °, γ = 82.4 °
   Mg (0.131, 0.021, 0.149): 1 C at 2.22 Å, 9 Mg at 2.92–3.50 Å, 2 Cd at 2.97–3.15 Å
   Mg (0.590, 0.814, 0.265): 1 C at 2.16 Å, 1 Cd at 2.92 Å, 9 Mg at 2.99–3.28 Å
   Mg (0.675, 0.905, 0.724): 1 C at 2.20 Å, 2 Cd at 2.93–3.12 Å, 8 Mg at 3.00–3.34 Å
   Mg (0.259, 0.571, 0.805): 1 C at 2.18 Å, 8 Mg at 3.00–3.50 Å, 2 Cd at 3.01–3.14 Å
   Mg (0.678, 0.360, 0.008): 1 C at 2.15 Å, 1 Cd at 2.92 Å, 8 Mg at 2.99–3.34 Å
   Mg (0.083, 0.527, 0.362): 1 C at 2.20 Å, 1 Cd at 2.82 Å, 8 Mg at 2.92–3.25 Å
   Cd (0.168, 0.114, 0.640): 9 Mg at 2.82–3.15 Å
   C (0.415, 0.688, 0.047): 6 Mg at 2.15–2.22 Å